## Mixtures of solids and their lowest-energy products at 0 K (calculated, machine-learned potential)

YbCl3 + ZrCl4: no products of lower energy found

MoO2 + Hg: no products of lower energy found

* * *

2 YbCl3 + Pb ⟶ PbCl2 + 2 YbCl2   -39 ± 17 kJ/mol
CaBr2 + KBr ⟶ KCaBr3   -15 ± 4 kJ/mol
9 CoS + 3 Np2S5 ⟶ 4 Co2S3 + CoS2 + 2 Np3S5   -319 ± 90 kJ/mol
Tm2Se3 + Cr2Se3: no products of lower energy found
In2O3 + 2 Sm ⟶ 2 In + Sm2O3   -889 ± 13 kJ/mol
Yb2S3 + Hg: no products of lower energy found
FeCl2 + CrCl3: no products of lower energy found
Pm2Se3 + Be: no products of lower energy found

* * *

YbCl3 + SbCl5: no products of lower energy found
5 UN2 + 6 Ta -> Ta2N + UN + 4 TaUN2   −803 ± 170 kJ/mol
AgBr + TiBr4: no products of lower energy found
BaF2 + Ga: no products of lower energy found